# Average voltages against Mg, lowest structures at 0 K (computed, ±0.15 V)

| composition without Mg | step | Mg per unit of it | voltage against Mg metal (V) |
| --- | --- | --- | --- |
| Li3Ni4O8 | Li3Ni4O8 to Li3MgNi4O8 | 0 to 1 | 2.98 |
| Li3Ti8O16 | Li3Ti8O16 to Li3MgTi8O16 | 0 to 1 | 1.03 |
| Li5Ti12O24 | Li5Ti12O24 to Li5MgTi12O24 | 0 to 1 | 0.99 |